# Crystal structures (calculated, from a machine-learned potential, ±6 kJ/mol per atom)

CeC6N9
Space group P1 (No. 1), 32 atoms in the conventional cell
Cell: a = 6.714 Å, b = 7.842 Å, c = 8.782 Å, α = 86.42 °, β = 87.75 °, γ = 67.87 °
Ce ×1; neighbours 11 N at 2.51–3.22 Å
Ce ×1; neighbours 13 N at 2.51–3.43 Å
C ×1; neighbours 1 N at 1.35 Å, 2 C at 1.40–1.41 Å
C ×1; neighbours 1 N at 1.37 Å, 2 C at 1.41 Å
C ×1; neighbours 1 N at 1.16 Å, 1 C at 1.41 Å
C ×1; neighbours 1 N at 1.34 Å, 2 C at 1.40–1.41 Å
C ×1; neighbours 1 N at 1.37 Å, 2 C at 1.40 Å
C ×1; neighbours 1 N at 1.37 Å, 2 C at 1.41 Å
C ×1; neighbours 1 N at 1.37 Å, 2 C at 1.41 Å
C ×1; neighbours 1 N at 1.16 Å, 1 C at 1.40 Å
C ×1; neighbours 1 N at 1.34 Å, 2 C at 1.40 Å
C ×1; neighbours 1 N at 1.16 Å, 1 C at 1.41 Å
C ×1; neighbours 1 N at 1.35 Å, 2 C at 1.40 Å
C ×1; neighbours 1 N at 1.16 Å, 1 C at 1.41 Å
N ×1; neighbours 1 N at 1.22 Å, 2 Ce at 2.55–2.57 Å
N ×1; neighbours 2 N at 1.33–1.38 Å, 2 Ce at 2.51–2.69 Å
N ×1; neighbours 1 C at 1.16 Å, 1 Ce at 2.57 Å
N ×1; neighbours 1 C at 1.35 Å, 1 N at 1.38 Å, 2 Ce at 2.81–2.88 Å
N ×1; neighbours 1 C at 1.16 Å, 1 Ce at 2.55 Å
N ×1; neighbours 1 N at 1.33 Å, 1 C at 1.34 Å, 1 Ce at 3.43 Å
N ×1; neighbours 1 C at 1.16 Å, 1 Ce at 2.64 Å
N ×1; neighbours 2 C at 1.37 Å, 1 Ce at 2.82 Å
N ×1; neighbours 2 N at 1.14–1.22 Å, 2 Ce at 3.22–3.23 Å
N ×1; neighbours 2 N at 1.17 Å, 2 Ce at 2.80–3.16 Å
N ×1; neighbours 1 C at 1.35 Å, 1 N at 1.38 Å, 2 Ce at 2.76–3.04 Å
N ×1; neighbours 1 N at 1.33 Å, 1 C at 1.34 Å
N ×1; neighbours 2 C at 1.37 Å, 1 Ce at 2.86 Å
N ×1; neighbours 1 N at 1.18 Å, 2 Ce at 2.51–3.35 Å
N ×1; neighbours 2 N at 1.33–1.38 Å, 2 Ce at 2.51–2.75 Å
N ×1; neighbours 1 N at 1.14 Å
N ×1; neighbours 1 N at 1.17 Å, 1 Ce at 2.59 Å
N ×1; neighbours 1 C at 1.16 Å, 1 Ce at 2.51 Å
Volume 213.7 Å³ per formula unit, formation energy 426 kJ/mol

---

CeUCN
Space group P4/mmm (No. 123), 4 atoms in the conventional cell
Cell: a = 3.511 Å, c = 4.999 Å
Ce ×1; neighbours 4 N at 2.48 Å, 2 C at 2.50 Å
U ×1; neighbours 4 C at 2.48 Å, 2 N at 2.50 Å
C ×1; neighbours 4 U at 2.48 Å, 2 Ce at 2.50 Å
N ×1; neighbours 4 Ce at 2.48 Å, 2 U at 2.50 Å
Volume 61.6 Å³ per formula unit, formation energy -377 kJ/mol

---

NaCeC4O11
Space group P1 (No. 1), 68 atoms in the conventional cell
Cell: a = 7.508 Å, b = 9.610 Å, c = 13.739 Å, α = 77.35 °, β = 89.70 °, γ = 90.00 °
Na: neighbours 7 O at 2.31–2.61 Å
Ce: neighbours 8 O at 1.83–3.31 Å
C: neighbours 2 O at 1.16–1.26 Å, 0 to 1 C at 1.55 Å
O: neighbours 0 to 1 C at 1.16–1.26 Å, 0 to 1 Na at 2.31–2.61 Å, 0 to 1 Ce at 1.83–3.31 Å, 0 to 1 O at 1.20 Å
Volume 241.8 Å³ per formula unit, formation energy -2687 kJ/mol

---

CeNdC4
Space group P4/mmm (No. 123), 6 atoms in the conventional cell
Cell: a = 3.815 Å, c = 6.418 Å
Ce ×1; neighbours 10 C at 2.56–2.77 Å, 4 Ce at 3.81 Å, 8 Nd at 4.19 Å
Nd ×1; neighbours 10 C at 2.56–2.77 Å, 4 Nd at 3.81 Å, 8 Ce at 4.19 Å
C ×2; neighbours 1 C at 1.29 Å, 1 Ce at 2.56 Å, 4 Nd at 2.77 Å
C ×2; neighbours 1 C at 1.29 Å, 1 Nd at 2.56 Å, 4 Ce at 2.77 Å
Volume 93.4 Å³ per formula unit, formation energy -181 kJ/mol

---

Ce3NdC8
Space group P4/mmm (No. 123), 12 atoms in the conventional cell
Cell: a = 3.828 Å, c = 12.873 Å
Ce ×2; neighbours 10 C at 2.57–2.79 Å, 8 Ce at 3.83–4.20 Å, 4 Nd at 4.21 Å
Ce ×1; neighbours 10 C at 2.59–2.78 Å, 12 Ce at 3.83–4.20 Å
Nd ×1; neighbours 10 C at 2.55–2.78 Å, 4 Nd at 3.83 Å, 8 Ce at 4.21 Å
C ×2; neighbours 1 C at 1.29 Å, 1 Nd at 2.55 Å, 4 Ce at 2.79 Å
C ×2; neighbours 1 C at 1.29 Å, 5 Ce at 2.57–2.78 Å
C ×2; neighbours 1 C at 1.29 Å, 5 Ce at 2.59–2.78 Å
C ×2; neighbours 1 C at 1.29 Å, 1 Ce at 2.57 Å, 4 Nd at 2.78 Å
Volume 188.6 Å³ per formula unit, formation energy -366 kJ/mol

---

CeNd3C8
Space group P4/mmm (No. 123), 12 atoms in the conventional cell
Cell: a = 3.803 Å, c = 12.793 Å
Ce ×1; neighbours 10 C at 2.57–2.77 Å, 4 Ce at 3.80 Å, 8 Nd at 4.18 Å
Nd ×2; neighbours 10 C at 2.55–2.77 Å, 8 Nd at 3.80–4.18 Å, 4 Ce at 4.18 Å
Nd ×1; neighbours 10 C at 2.54–2.77 Å, 12 Nd at 3.80–4.18 Å
C ×2; neighbours 1 C at 1.29 Å, 1 Ce at 2.57 Å, 4 Nd at 2.76 Å
C ×2; neighbours 1 C at 1.29 Å, 5 Nd at 2.55–2.77 Å
C ×2; neighbours 1 C at 1.29 Å, 5 Nd at 2.54–2.77 Å
C ×2; neighbours 1 C at 1.29 Å, 1 Nd at 2.55 Å, 4 Ce at 2.77 Å
Volume 185.0 Å³ per formula unit, formation energy -365 kJ/mol